## Relaxed crystal structure (computed, machine-learned potential, ±0.7 kcal/mol per atom)

CdTe
Space group F-43m (No. 216), 8 atoms in the conventional cell
Cell: a = 6.470 Å
Cd ×4 at 0.2500 0.2500 0.2500; neighbours 4 Te at 2.80 Å
Te ×4 at 0.5000 0.5000 0.5000; neighbours 4 Cd at 2.80 Å
Volume 67.7 Å³ per formula unit, formation energy -25 kcal/mol
Same arrangement of atoms: PrN, ScN, CoN, InP